# Relaxed crystal structures (computed, ±0.05 eV/atom)

### LiSnS2
Space group P-3m1 (No. 164), 4 atoms in the conventional cell
Cell: a = 3.703 Å, c = 6.396 Å
Li ×1 at 0.0000 0.0000 0.5000; neighbours 6 S at 2.64 Å
Sn ×1 at 0.0000 0.0000 0.0000; neighbours 6 S at 2.70 Å
S ×2 at 0.3333 0.6667 0.2569; neighbours 3 Li at 2.64 Å, 3 Sn at 2.70 Å
Volume 76.0 Å³ per formula unit, formation energy -0.780 eV/atom
Same arrangement of atoms: LiVS2, MgTiS2, TlCdS2, MgVS2

### NiCr11S16
Space group P-1 (No. 2), 28 atoms in the conventional cell
Cell: a = 6.862 Å, b = 8.086 Å, c = 8.171 Å, α = 93.69 °, β = 90.73 °, γ = 90.52 °
Cr ×2 at 0.2373 0.0063 0.5175; neighbours 6 S at 2.34–2.46 Å
Cr ×2 at 0.9860 0.2516 0.2619; neighbours 6 S at 2.36–2.45 Å
Cr ×2 at 0.7387 0.5063 0.0159; neighbours 6 S at 2.34–2.46 Å
Cr ×2 at 0.4841 0.7596 0.7644; neighbours 6 S at 2.34–2.49 Å
Cr ×2 at 0.7520 0.2483 0.7522; neighbours 6 S at 2.40–2.46 Å
Cr ×1 at 0.5000 0.5000 0.5000; neighbours 6 S at 2.41–2.46 Å
Ni ×1 at 0.0000 0.0000 0.0000; neighbours 6 S at 2.38–2.47 Å
S ×2 at 0.2449 0.9621 0.7983; neighbours 3 Cr at 2.34–2.36 Å, 1 Ni at 2.38 Å
S ×2 at 0.9960 0.2094 0.5450; neighbours 4 Cr at 2.35–2.40 Å
S ×2 at 0.7478 0.4584 0.2957; neighbours 4 Cr at 2.34–2.41 Å
S ×2 at 0.4955 0.7104 0.0446; neighbours 4 Cr at 2.35–2.40 Å
S ×2 at 0.5075 0.2016 0.5325; neighbours 5 Cr at 2.42–2.47 Å
S ×2 at 0.2561 0.4511 0.2792; neighbours 5 Cr at 2.44–2.49 Å
S ×2 at 0.0075 0.7012 0.0307; neighbours 4 Cr at 2.41–2.45 Å, 1 Ni at 2.45 Å
S ×2 at 0.7553 0.9518 0.7778; neighbours 4 Cr at 2.41–2.46 Å, 1 Ni at 2.47 Å
Volume 452.4 Å³ per formula unit, formation energy -0.875 eV/atom

### GaN
Space group P1 (No. 1), 100 atoms in the conventional cell
Cell: a = 10.982 Å, b = 11.132 Å, c = 11.737 Å, α = 91.63 °, β = 90.51 °, γ = 91.61 °
Ga: neighbours 1 to 4 N at 1.87–2.40 Å, 0 to 2 Ga at 2.39–2.48 Å
N: neighbours 0 to 2 N at 1.10–1.52 Å, 0 to 5 Ga at 1.87–2.40 Å
Volume 28.7 Å³ per formula unit, formation energy 0.162 eV/atom

### Mo2WTe2Se2S2
Space group P3m1 (No. 156), 9 atoms in the conventional cell
Cell: a = 3.304 Å, c = 28.845 Å
Te ×1 at 0.3333 0.6667 0.5116; neighbours 3 Mo at 2.68 Å, 6 Te at 3.30 Å
Te ×1 at 0.3333 0.6667 0.6422; neighbours 3 Mo at 2.68 Å, 6 Te at 3.30 Å
Mo ×1 at 0.0000 0.0000 0.1241; neighbours 6 S at 2.44 Å
Mo ×1 at 0.0000 0.0000 0.5770; neighbours 6 Te at 2.68 Å, 6 Mo at 3.30 Å
W ×1 at 0.3333 0.6667 0.3399; neighbours 6 Se at 2.53 Å
Se ×1 at 0.0000 0.0000 0.3975; neighbours 3 W at 2.53 Å
Se ×1 at 0.0000 0.0000 0.2823; neighbours 3 W at 2.53 Å
S ×1 at 0.3333 0.6667 0.0716; neighbours 3 Mo at 2.44 Å
S ×1 at 0.3333 0.6667 0.1767; neighbours 3 Mo at 2.44 Å
Volume 272.8 Å³ per formula unit, formation energy -0.560 eV/atom

### TmGa6
Space group P1 (No. 1), 14 atoms in the conventional cell
Cell: a = 6.002 Å, b = 6.091 Å, c = 7.991 Å, α = 76.02 °, β = 73.09 °, γ = 75.34 °
Tm ×1 at 0.0312 0.6694 0.9412; neighbours 14 Ga at 2.91–3.86 Å, 3 Tm at 3.96–4.28 Å
Tm ×1 at 0.4020 0.0531 0.1147; neighbours 13 Ga at 2.94–3.41 Å, 3 Tm at 3.96–4.28 Å
Ga ×1 at 0.3546 0.6802 0.4464; neighbours 7 Ga at 2.53–3.04 Å, 2 Tm at 3.04–3.86 Å
Ga ×1 at 0.7969 0.1052 0.7582; neighbours 5 Ga at 2.48–2.81 Å, 2 Tm at 2.93–3.14 Å
Ga ×1 at 0.5443 0.7787 0.8310; neighbours 5 Ga at 2.56–2.71 Å, 3 Tm at 2.94–3.16 Å
Ga ×1 at 0.4910 0.1595 0.4677; neighbours 7 Ga at 2.71–3.04 Å, 1 Tm at 3.26 Å
Ga ×1 at 0.0011 0.0250 0.4469; neighbours 7 Ga at 2.54–3.04 Å, 1 Tm at 3.02 Å
Ga ×1 at 0.1973 0.1417 0.7979; neighbours 6 Ga at 2.58–2.86 Å, 3 Tm at 3.00–3.48 Å
Ga ×1 at 0.7773 0.7844 0.3057; neighbours 6 Ga at 2.52–2.87 Å, 2 Tm at 3.00–3.03 Å
Ga ×1 at 0.1054 0.4307 0.3006; neighbours 6 Ga at 2.52–2.99 Å, 2 Tm at 2.95–2.99 Å
Ga ×1 at 0.4708 0.4437 0.7267; neighbours 6 Ga at 2.48–2.96 Å, 2 Tm at 2.91–3.41 Å
Ga ×1 at 0.9231 0.5398 0.6240; neighbours 8 Ga at 2.67–3.04 Å, 1 Tm at 3.11 Å
Ga ×1 at 0.8803 0.1717 0.1029; neighbours 4 Ga at 2.59–2.92 Å, 4 Tm at 3.05–3.42 Å
Ga ×1 at 0.5246 0.5171 0.1361; neighbours 5 Ga at 2.56–2.99 Å, 4 Tm at 3.13–3.56 Å
Volume 132.9 Å³ per formula unit, formation energy -0.260 eV/atom

### LiFeF4
Space group Cmcm (No. 63), 24 atoms in the conventional cell
Cell: a = 2.991 Å, b = 14.980 Å, c = 6.305 Å
Li ×4 at 0.5000 0.1013 0.7500; neighbours 5 F at 1.97 Å
Fe ×4 at 0.0000 0.8827 0.7500; neighbours 6 F at 1.87–1.98 Å
F ×8 at 0.0000 0.8865 0.4530; neighbours 1 Fe at 1.87 Å, 2 Li at 1.98 Å
F ×4 at 0.5000 0.9697 0.7500; neighbours 1 Li at 1.97 Å, 2 Fe at 1.98 Å
F ×4 at 0.5000 0.8000 0.7500; neighbours 2 Fe at 1.94 Å
Volume 70.6 Å³ per formula unit, formation energy -2.755 eV/atom

# Relaxed crystal structures (±0.05 eV per atom)

Li2AlGa
Space group F-43m (No. 216), 16 atoms in the conventional cell
Cell: a = 6.230 Å
Li ×4 at 0.0000 0.5000 0.0000
Li ×4 at 0.2500 0.7500 0.7500
Al ×4 at 0.5000 0.5000 0.0000
Ga ×4 at 0.2500 0.2500 0.7500
Volume 60.4 Å³ per formula unit, formation energy -1.12 eV per formula unit

Bi5P6O24
Space group P1 (No. 1), 35 atoms in the conventional cell
Cell: a = 8.431 Å, b = 8.849 Å, c = 8.901 Å, α = 107.25 °, β = 113.12 °, γ = 106.51 °
Bi ×1 at 0.4900 0.5220 0.1520
Bi ×1 at 0.8384 0.2901 0.8570
Bi ×1 at 0.0319 0.6711 0.4988
Bi ×1 at 0.4735 0.4848 0.6614
Bi ×1 at 0.1620 0.9913 0.0015
P ×1 at 0.1474 0.3956 0.2627
P ×1 at 0.7179 0.8329 0.5974
P ×1 at 0.8764 0.7401 0.1118
P ×1 at 0.3761 0.1336 0.7715
P ×1 at 0.2281 0.6163 0.8622
P ×1 at 0.6395 0.2818 0.3976
O ×1 at 0.0435 0.4968 0.6782
O ×1 at 0.3426 0.4208 0.2750
O ×1 at 0.3380 0.2557 0.6857
O ×1 at 0.4153 0.6184 0.8648
O ×1 at 0.0956 0.5470 0.2666
O ×1 at 0.6985 0.4333 0.3506
O ×1 at 0.8269 0.8903 0.0853
O ×1 at 0.9016 0.8033 0.6624
O ×1 at 0.9889 0.2288 0.0781
O ×1 at 0.7484 0.5638 0.9323
O ×1 at 0.8509 0.7081 0.2625
O ×1 at 0.5880 0.7445 0.6607
O ×1 at 0.6398 0.3464 0.5789
O ×1 at 0.0856 0.8322 0.1632
O ×1 at 0.7848 0.0324 0.6903
O ×1 at 0.4527 0.1191 0.2452
O ×1 at 0.3134 0.1664 0.9157
O ×1 at 0.2617 0.8106 0.9132
O ×1 at 0.6086 0.7648 0.3892
O ×1 at 0.2639 0.9422 0.6237
O ×1 at 0.7842 0.1968 0.4210
O ×1 at 0.1721 0.3708 0.4338
O ×1 at 0.5950 0.1886 0.8790
O ×1 at 0.2263 0.5598 0.0097
Volume 519.1 Å³ per formula unit, formation energy -64.07 eV per formula unit

Rb9Fe2Se7
Space group P2_13 (No. 198), 72 atoms in the conventional cell
Cell: a = 13.462 Å
Rb ×12 at 0.9580 0.2938 0.3228
Rb ×4 at 0.5561 0.4439 0.9439
Rb ×4 at 0.7589 0.7411 0.2589
Rb ×4 at 0.5786 0.9214 0.0786
Rb ×12 at 0.6678 0.9997 0.7994
Fe ×4 at 0.9272 0.4272 0.0728
Fe ×4 at 0.8980 0.8980 0.8980
Se ×12 at 0.4138 0.4356 0.1695
Se ×12 at 0.1912 0.9234 0.5579
Se ×4 at 0.7914 0.7914 0.7914
Volume 609.9 Å³ per formula unit, formation energy -20.77 eV per formula unit